# Crystal structures (computed, from a machine-learned potential, ±1.2 kcal/mol per atom)

Cu2IO8
Space group P1 (No. 1), 22 atoms in the conventional cell
Cell: a = 4.948 Å, b = 6.190 Å, c = 9.528 Å, α = 108.79 °, β = 90.14 °, γ = 98.16 °
Cu ×1 at 0.9203 0.8643 0.3833
Cu ×1 at 0.4684 0.1372 0.6139
Cu ×1 at 0.0290 0.1751 0.1203
Cu ×1 at 0.4696 0.8276 0.8767
I ×1 at 0.4467 0.9078 0.2264
I ×1 at 0.9789 0.0929 0.7702
O ×1 at 0.1169 0.9744 0.5657
O ×1 at 0.6259 0.0281 0.4314
O ×1 at 0.8963 0.2477 0.9622
O ×1 at 0.3109 0.7539 0.0339
O ×1 at 0.8046 0.2896 0.6977
O ×1 at 0.2016 0.7090 0.2982
O ×1 at 0.1273 0.8591 0.8074
O ×1 at 0.6764 0.1452 0.1913
O ×1 at 0.3167 0.2866 0.7847
O ×1 at 0.7165 0.7159 0.2127
O ×1 at 0.6472 0.8889 0.7185
O ×1 at 0.1841 0.1071 0.2762
O ×1 at 0.0241 0.4824 0.4945
O ×1 at 0.2591 0.5019 0.5356
O ×1 at 0.7674 0.7528 0.9384
O ×1 at 0.3541 0.2527 0.0608
Volume 136.6 Å³ per formula unit, formation energy -24 kcal/mol

LaN
Space group P4/nmm (No. 129), 4 atoms in the conventional cell, origin choice 2
Cell: a = 4.442 Å, c = 3.629 Å
La ×2 at 0.2500 0.2500 0.2742
N ×2 at 0.2500 0.7500 0.0000
Volume 35.8 Å³ per formula unit, formation energy -56 kcal/mol

BeMnIr2
Space group Fm-3m (No. 225), 16 atoms in the conventional cell
Cell: a = 5.803 Å
Mn ×4 at 0.0000 0.0000 0.0000
Be ×4 at 0.0000 0.0000 0.5000
Ir ×8 at 0.2500 0.7500 0.7500
Volume 48.8 Å³ per formula unit, formation energy -33 kcal/mol